Crystal structure (computed, ±0.7 kcal/mol per atom)

Li4FeO3F
Space group P1 (No. 1), 18 atoms in the conventional cell
Cell: a = 5.189 Å, b = 5.311 Å, c = 7.676 Å, α = 69.79 °, β = 79.73 °, γ = 65.82 °
Li ×1; neighbours 1 F at 1.96 Å, 4 O at 1.97–2.37 Å
Li ×1; neighbours 3 O at 1.94–2.03 Å, 1 F at 1.99 Å
Li ×1; neighbours 4 O at 1.90–2.01 Å
Li ×1; neighbours 3 O at 1.94–2.05 Å, 1 F at 2.19 Å
Li ×1; neighbours 3 O at 1.95–2.10 Å, 1 F at 2.01 Å
Li ×1; neighbours 2 F at 1.87–1.94 Å, 2 O at 1.90–1.92 Å
Li ×1; neighbours 4 O at 1.93–2.05 Å
Li ×1; neighbours 4 O at 1.89–2.36 Å, 1 F at 2.34 Å
Fe ×1; neighbours 3 O at 1.81–1.85 Å, 1 F at 2.01 Å
Fe ×1; neighbours 3 O at 1.82–1.85 Å, 1 F at 2.00 Å
O ×1; neighbours 1 Fe at 1.81 Å, 4 Li at 1.89–1.97 Å
O ×1; neighbours 1 Fe at 1.85 Å, 5 Li at 1.94–2.06 Å
O ×1; neighbours 1 Fe at 1.83 Å, 5 Li at 1.95–2.37 Å
O ×1; neighbours 1 Fe at 1.82 Å, 3 Li at 1.94 Å
O ×1; neighbours 1 Fe at 1.84 Å, 5 Li at 1.90–2.36 Å
O ×1; neighbours 1 Fe at 1.85 Å, 5 Li at 1.92–2.03 Å
F ×1; neighbours 3 Li at 1.94–2.19 Å, 1 Fe at 2.01 Å
F ×1; neighbours 4 Li at 1.87–2.34 Å, 1 Fe at 2.00 Å
Volume 90.5 Å³ per formula unit, formation energy -450 kcal/mol


Crystal structures (±5 kJ/mol per atom)

### CsK2GaCl6
Space group Fm-3m (No. 225), 40 atoms in the conventional cell
Cell: a = 10.956 Å
Cs ×4; neighbours 6 Cl at 3.13 Å
K ×8; neighbours 12 Cl at 3.89 Å
Ga ×4; neighbours 6 Cl at 2.34 Å
Cl ×24; neighbours 1 Ga at 2.34 Å, 1 Cs at 3.13 Å, 4 K at 3.89 Å
Volume 328.8 Å³ per formula unit, formation energy -1745 kJ/mol
Same arrangement of atoms: Rb2AlInBr6

### Mn2CoAl
Space group F-43m (No. 216), 16 atoms in the conventional cell
Cell: a = 5.772 Å
Mn ×4; neighbours 4 Co at 2.50 Å, 4 Mn at 2.50 Å, 6 Al at 2.89 Å
Mn ×4; neighbours 4 Al at 2.50 Å, 4 Mn at 2.50 Å, 6 Co at 2.89 Å
Al ×4; neighbours 10 Mn at 2.50–2.89 Å, 4 Co at 2.50 Å
Co ×4; neighbours 10 Mn at 2.50–2.89 Å, 4 Al at 2.50 Å
Volume 48.1 Å³ per formula unit, formation energy -98 kJ/mol
Same arrangement of atoms: W2FePb, Li2ZnGe, Li2AgIn, LiCd2Hg